## Crystal structure (calculated, ±0.7 kcal/mol per atom)

### KAgTeS3
Space group P2_1/c (No. 14), 24 atoms in the conventional cell
Cell: a = 7.265 Å, b = 10.593 Å, c = 8.428 Å, β = 106.37 °
K ×4 at 0.4814 0.2494 0.1182; neighbours 8 S at 3.18–3.61 Å
Ag ×4 at 0.9161 0.2533 0.4810; neighbours 4 S at 2.55–2.64 Å
Te ×4 at 0.9106 0.5078 0.2268; neighbours 3 S at 2.35–2.38 Å
S ×4 at 0.7252 0.0491 0.4601; neighbours 1 Te at 2.35 Å, 1 Ag at 2.55 Å, 3 K at 3.29–3.61 Å
S ×4 at 0.8596 0.7295 0.2148; neighbours 1 Te at 2.38 Å, 2 Ag at 2.63 Å, 2 K at 3.18 Å
S ×4 at 0.7125 0.4524 0.3957; neighbours 1 Te at 2.37 Å, 1 Ag at 2.56 Å, 3 K at 3.27–3.56 Å
Volume 155.6 Å³ per formula unit, formation energy -67 kcal/mol